## Crystal structures (calculated, machine-learned potential, ±0.05 eV per atom)

CePS4
Space group I4_1/acd (No. 142), 96 atoms in the conventional cell, origin choice 2
Cell: a = 10.881 Å, c = 19.328 Å
Ce ×8 at 0.5000 0.7500 0.6250; neighbours 8 S at 2.94–2.99 Å
Ce ×8 at 0.5000 0.2500 0.6250; neighbours 8 S at 2.90–3.05 Å
P ×16 at 0.2500 0.2868 0.0000; neighbours 4 S at 2.03 Å
S ×32 at 0.9071 0.3882 0.5019; neighbours 1 P at 2.04 Å, 2 Ce at 2.99–3.05 Å
S ×32 at 0.7519 0.6797 0.5863; neighbours 1 P at 2.03 Å, 2 Ce at 2.90–2.94 Å
Volume 143.0 Å³ per formula unit, formation energy -7.78 eV per formula unit
Same arrangement of atoms: NpPS4, YPS4, HoPS4, GdPS4

---

Li2PrPb
Space group Fm-3m (No. 225), 16 atoms in the conventional cell
Cell: a = 6.899 Å
Li ×8 at 0.2500 0.2500 0.2500; neighbours 4 Pb at 2.99 Å, 4 Pr at 2.99 Å
Pr ×4 at 0.0000 0.0000 0.0000; neighbours 8 Li at 2.99 Å, 6 Pb at 3.45 Å, 12 Pr at 4.88 Å
Pb ×4 at 0.5000 0.5000 0.5000; neighbours 8 Li at 2.99 Å, 6 Pr at 3.45 Å
Volume 82.1 Å³ per formula unit, formation energy -1.78 eV per formula unit
Same arrangement of atoms: Li2LaSn, CaLaCu2

---

CuGa2Cl8
Space group P2_1/c (No. 14), 22 atoms in the conventional cell
Cell: a = 6.361 Å, b = 7.351 Å, c = 12.041 Å, β = 93.08 °
Ga ×4 at 0.8093 0.2342 0.8110; neighbours 4 Cl at 2.11–2.25 Å
Cu ×2 at 0.0000 0.0000 0.5000; neighbours 6 Cl at 2.30–2.83 Å
Cl ×4 at 0.3554 0.9969 0.1363; neighbours 1 Ga at 2.11 Å
Cl ×4 at 0.8701 0.7340 0.1035; neighbours 1 Ga at 2.25 Å, 1 Cu at 2.30 Å
Cl ×4 at 0.3064 0.9910 0.6113; neighbours 1 Ga at 2.25 Å, 1 Cu at 2.31 Å
Cl ×4 at 0.1691 0.7730 0.8647; neighbours 1 Ga at 2.15 Å, 1 Cu at 2.83 Å
Volume 281.1 Å³ per formula unit, formation energy -13.26 eV per formula unit